## Relaxed crystal structures (computed, machine-learned potential, ±5 kJ/mol per atom)

Ta2AlC
Space group P6_3/mmc (No. 194), 8 atoms in the conventional cell
Cell: a = 3.084 Å, c = 13.820 Å
Ta ×4 at 0.3333 0.6667 0.5900; neighbours 3 C at 2.17 Å, 3 Al at 2.84 Å, 9 Ta at 3.06–3.08 Å
Al ×2 at 0.3333 0.6667 0.2500; neighbours 6 Ta at 2.84 Å
C ×2 at 0.0000 0.0000 0.0000; neighbours 6 Ta at 2.17 Å
Volume 56.9 Å³ per formula unit, formation energy -239 kJ/mol

Ta4AlC3
Space group P6_3/mmc (No. 194), 16 atoms in the conventional cell
Cell: a = 3.088 Å, c = 24.483 Å
Ta ×4 at 0.3333 0.6667 0.8405; neighbours 3 C at 2.15 Å, 3 Al at 2.84 Å, 9 Ta at 3.09–3.12 Å
Ta ×4 at 0.6667 0.3333 0.9452; neighbours 6 C at 2.23 Å, 12 Ta at 3.09–3.22 Å
Al ×2 at 0.3333 0.6667 0.2500; neighbours 6 Ta at 2.84 Å
C ×4 at 0.0000 0.0000 0.8897; neighbours 6 Ta at 2.15–2.24 Å
C ×2 at 0.0000 0.0000 0.5000; neighbours 6 Ta at 2.23 Å
Volume 101.1 Å³ per formula unit, formation energy -477 kJ/mol

Ta4AlC3
Space group P6_3/mmc (No. 194), 16 atoms in the conventional cell
Cell: a = 3.116 Å, c = 24.108 Å
Ta ×4 at 0.0000 0.0000 0.3420; neighbours 3 C at 2.17 Å, 3 Al at 2.86 Å, 9 Ta at 3.06–3.12 Å
Ta ×4 at 0.3333 0.6667 0.4447; neighbours 6 C at 2.20–2.24 Å, 12 Ta at 3.06–3.22 Å
Al ×2 at 0.6667 0.3333 0.7500; neighbours 6 Ta at 2.86 Å
C ×4 at 0.6667 0.3333 0.3921; neighbours 6 Ta at 2.17–2.20 Å
C ×2 at 0.0000 0.0000 0.0000; neighbours 6 Ta at 2.24 Å
Volume 101.4 Å³ per formula unit, formation energy -544 kJ/mol
Same arrangement of atoms: Ti4GaC3, Nb4AlC3